Relaxed crystal structures (calculated, ±0.05 eV per atom)

### NbCo
Space group R-3m (No. 166), 78 atoms in the conventional cell
Cell: a = 4.913 Å, c = 52.152 Å
Nb ×6 at 0.6667 0.3333 0.7495
Nb ×6 at 0.0000 0.0000 0.9177
Nb ×6 at 0.0000 0.0000 0.7742
Nb ×6 at 0.3333 0.6667 0.9424
Nb ×6 at 0.0000 0.0000 0.8265
Nb ×6 at 0.3333 0.6667 0.9944
Nb ×3 at 0.6667 0.3333 0.8333
Co ×18 at 0.4991 0.9982 0.7043
Co ×18 at 0.8369 0.6738 0.8728
Co ×3 at 0.3333 0.6667 0.6667
Volume 28.0 Å³ per formula unit, formation energy -0.39 eV per formula unit

### CsNaMoO6
Space group P2_12_12_1 (No. 19), 36 atoms in the conventional cell
Cell: a = 6.144 Å, b = 9.082 Å, c = 12.058 Å
Cs ×4 at 0.5528 0.2450 0.8378
Na ×4 at 0.1741 0.1975 0.5871
Mo ×4 at 0.0563 0.9885 0.8448
O ×4 at 0.1713 0.8380 0.9198
O ×4 at 0.2092 0.0257 0.7230
O ×4 at 0.0511 0.1500 0.9244
O ×4 at 0.7874 0.9336 0.8136
O ×4 at 0.2092 0.4693 0.4143
O ×4 at 0.3826 0.5062 0.4519
Volume 168.2 Å³ per formula unit, formation energy -15.10 eV per formula unit

### Mn6PO12
Space group I4_1/acd (No. 142), 152 atoms in the conventional cell, origin choice 2
Cell: a = 9.310 Å, c = 18.577 Å
Mn ×16 at 0.2297 0.4797 0.6250
Mn ×16 at 0.7500 0.2500 0.7500
Mn ×16 at 0.2500 0.2244 0.5000
P ×8 at 0.5000 0.2500 0.6250
O ×32 at 0.3228 0.5994 0.6951
O ×32 at 0.8583 0.1319 0.5488
O ×32 at 0.6042 0.1665 0.6721
Volume 201.3 Å³ per formula unit, formation energy -38.00 eV per formula unit

### As2N2S3F12
Space group C2 (No. 5), 76 atoms in the conventional cell
Cell: a = 12.350 Å, b = 8.466 Å, c = 10.463 Å, β = 94.27 °
As ×4 at 0.3638 0.6518 0.7534
As ×2 at 0.5000 0.1707 0.0000
As ×2 at 0.5000 0.1782 0.5000
S ×4 at 0.6460 0.8244 0.7625
S ×4 at 0.1998 0.0429 0.6528
S ×4 at 0.2184 0.0351 0.8525
N ×4 at 0.6607 0.7169 0.6398
N ×4 at 0.6838 0.7083 0.8774
F ×4 at 0.8108 0.0216 0.6388
F ×4 at 0.4131 0.7842 0.8677
F ×4 at 0.4842 0.5497 0.7705
F ×4 at 0.8104 0.0371 0.8694
F ×4 at 0.2434 0.7603 0.7388
F ×4 at 0.4137 0.7664 0.6359
F ×4 at 0.5865 0.0266 0.9491
F ×4 at 0.5860 0.3131 0.9485
F ×4 at 0.4284 0.1684 0.8522
F ×4 at 0.5480 0.0349 0.6063
F ×4 at 0.3765 0.1776 0.5675
F ×4 at 0.5462 0.3228 0.6059
Volume 272.7 Å³ per formula unit, formation energy -29.78 eV per formula unit

### Ti2CoIr
Space group Fm-3m (No. 225), 16 atoms in the conventional cell
Cell: a = 6.101 Å
Ti ×8 at 0.2500 0.2500 0.2500
Co ×4 at 0.5000 0.5000 0.5000
Ir ×4 at 0.5000 0.0000 0.5000
Volume 56.8 Å³ per formula unit, formation energy -2.56 eV per formula unit

### AgN
Space group F-43m (No. 216), 8 atoms in the conventional cell
Cell: a = 4.890 Å
Ag ×4 at 0.0000 0.5000 0.5000
N ×4 at 0.2500 0.7500 0.2500
Volume 29.2 Å³ per formula unit, formation energy 4.05 eV per formula unit